Crystal structure (calculated, from a machine-learned potential, ±0.7 kcal/mol per atom)

BaGeF6
Space group R-3m (No. 166), 24 atoms in the conventional cell
Cell: a = 7.276 Å, c = 7.064 Å
Ba ×3 at 0.0000 0.0000 0.5000
Ge ×3 at 0.3333 0.6667 0.6667
F ×18 at 0.7804 0.5608 0.4846
Volume 108.0 Å³ per formula unit, formation energy -625 kcal/mol
Same arrangement of atoms: KAuF6, PbPtF6, BaNiF6, BaPbF6


Crystal structures (±1.2 kcal/mol per atom)

### NaBa2MnTi2Re2HSi8O26F
Space group Cc (No. 9), 176 atoms in the conventional cell
Cell: a = 9.596 Å, b = 10.874 Å, c = 20.548 Å, β = 90.59 °
Ba ×4 at 0.9502 0.4259 0.7456; neighbours 10 O at 2.76–3.09 Å, 1 H at 2.96 Å
Ba ×4 at 0.9371 0.9262 0.7443; neighbours 10 O at 2.75–3.22 Å, 1 H at 2.83 Å
Na ×4 at 0.3932 0.5025 0.9947; neighbours 7 O at 2.28–3.02 Å
Ti ×4 at 0.1942 0.6784 0.8182; neighbours 6 O at 1.89–2.12 Å, 1 Ti at 2.77 Å
Ti ×4 at 0.1916 0.3271 0.1832; neighbours 6 O at 1.80–2.25 Å, 1 Ti at 2.77 Å
Mn ×4 at 0.8686 0.5087 0.9964; neighbours 4 O at 2.04–2.13 Å, 1 F at 2.11 Å
Re ×4 at 0.1971 0.7660 0.9702; neighbours 6 O at 1.99–2.09 Å
Re ×4 at 0.1880 0.2534 0.0253; neighbours 6 O at 1.94–2.09 Å
Si ×4 at 0.6999 0.4868 0.8514; neighbours 1 H at 1.58 Å, 4 O at 1.64–1.72 Å
Si ×4 at 0.6984 0.5264 0.1320; neighbours 4 O at 1.59–1.65 Å
Si ×4 at 0.9915 0.1738 0.8991; neighbours 4 O at 1.60–1.63 Å
Si ×4 at 0.9947 0.8307 0.0979; neighbours 4 O at 1.60–1.65 Å
Si ×4 at 0.8963 0.3057 0.3938; neighbours 4 O at 1.60–1.63 Å
Si ×4 at 0.8870 0.6929 0.6052; neighbours 4 O at 1.61–1.66 Å
Si ×4 at 0.1827 0.3828 0.8804; neighbours 4 O at 1.59–1.66 Å
Si ×4 at 0.1662 0.6082 0.1067; neighbours 4 O at 1.64–1.79 Å, 1 F at 1.81 Å
H ×4 at 0.6862 0.5476 0.7819; neighbours 1 Si at 1.58 Å, 2 Ba at 2.83–2.96 Å
O ×4 at 0.8369 0.3101 0.4669; neighbours 1 Si at 1.61 Å, 1 Re at 2.00 Å, 1 Mn at 2.08 Å
O ×4 at 0.8412 0.6657 0.5307; neighbours 1 Si at 1.62 Å, 1 Re at 1.99 Å, 1 Mn at 2.04 Å
O ×4 at 0.8240 0.1786 0.9026; neighbours 1 Si at 1.61 Å, 1 Re at 2.09 Å, 1 Ti at 2.12 Å, 1 Na at 2.77 Å
O ×4 at 0.3256 0.3272 0.0942; neighbours 1 Si at 1.62 Å, 1 Re at 2.09 Å, 1 Ti at 2.25 Å, 1 Na at 2.87 Å
O ×4 at 0.7247 0.4303 0.9290; neighbours 1 Si at 1.72 Å, 1 Re at 2.00 Å, 1 Mn at 2.13 Å
O ×4 at 0.7178 0.5835 0.0607; neighbours 1 Si at 1.60 Å, 1 Re at 2.00 Å, 1 Mn at 2.13 Å
O ×4 at 0.0624 0.7044 0.8991; neighbours 1 Si at 1.60 Å, 1 Re at 2.05 Å, 1 Ti at 2.12 Å
O ×4 at 0.0566 0.2953 0.1021; neighbours 1 Si at 1.63 Å, 1 Re at 2.08 Å, 1 Ti at 2.13 Å
O ×4 at 0.8279 0.8127 0.8573; neighbours 2 Si at 1.63–1.66 Å, 1 Ba at 2.84 Å
O ×4 at 0.8215 0.1835 0.1353; neighbours 2 Si at 1.61–1.79 Å, 1 Ba at 2.76 Å
O ×4 at 0.0535 0.2906 0.8586; neighbours 2 Si at 1.63–1.65 Å, 1 Ba at 2.91 Å
O ×4 at 0.0591 0.7153 0.1374; neighbours 2 Si at 1.61–1.68 Å, 1 Ba at 2.91 Å
O ×4 at 0.0374 0.9553 0.3667; neighbours 2 Si at 1.62–1.71 Å, 1 Ba at 2.98 Å, 1 Na at 3.02 Å
O ×4 at 0.5464 0.5442 0.6369; neighbours 2 Si at 1.65 Å, 1 Ba at 2.77 Å
O ×4 at 0.3323 0.6615 0.7429; neighbours 2 Ti at 1.82–2.06 Å, 2 Ba at 2.75–3.09 Å
O ×4 at 0.0533 0.6735 0.7419; neighbours 2 Ti at 1.80–2.06 Å, 2 Ba at 2.87–2.97 Å
O ×4 at 0.1830 0.3971 0.9588; neighbours 1 Si at 1.62 Å, 1 Re at 2.08 Å, 1 Na at 2.43 Å
O ×4 at 0.2131 0.6207 0.0302; neighbours 1 Si at 1.65 Å, 1 Re at 2.01 Å, 1 Na at 2.28 Å
O ×4 at 0.8541 0.4327 0.3585; neighbours 2 Si at 1.61–1.72 Å, 1 Ba at 2.94 Å
O ×4 at 0.8225 0.5752 0.6471; neighbours 2 Si at 1.65 Å, 1 Ba at 2.86 Å
O ×4 at 0.0435 0.1746 0.9733; neighbours 1 Si at 1.60 Å, 1 Re at 1.94 Å, 1 Na at 2.41 Å
O ×4 at 0.0505 0.8419 0.0249; neighbours 1 Si at 1.60 Å, 1 Re at 1.99 Å, 1 Na at 2.39 Å
O ×4 at 0.7073 0.3516 0.8164; neighbours 1 Si at 1.64 Å, 1 Ti at 1.89 Å, 2 Ba at 2.87–3.08 Å
O ×4 at 0.7047 0.6364 0.1831; neighbours 1 Si at 1.59 Å, 1 Ti at 2.08 Å, 2 Ba at 2.76–2.95 Å
O ×4 at 0.1728 0.4966 0.8318; neighbours 1 Si at 1.59 Å, 1 Ti at 2.01 Å, 2 Ba at 2.87–3.22 Å
O ×4 at 0.1815 0.5022 0.1633; neighbours 1 Si at 1.64 Å, 1 Ti at 1.95 Å, 2 Ba at 2.91–3.05 Å
F ×4 at 0.0122 0.5339 0.0737; neighbours 1 Si at 1.81 Å, 1 Mn at 2.11 Å
Volume 536.0 Å³ per formula unit, formation energy -2800 kcal/mol

---

### Ba4HP3F24
Space group P-1 (No. 2), 32 atoms in the conventional cell
Cell: a = 4.687 Å, b = 8.979 Å, c = 11.498 Å, α = 67.53 °, β = 85.60 °, γ = 78.41 °
Ba ×2 at 0.5956 0.5630 0.2525; neighbours 12 F at 2.52–3.23 Å
Ba ×2 at 0.2498 0.1975 0.2052; neighbours 11 F at 2.52–3.21 Å
P ×2 at 0.1566 0.2194 0.5612; neighbours 6 F at 1.59–1.62 Å
P ×1 at 0.0000 0.0000 0.0000; neighbours 6 F at 1.60 Å
H ×1 at 0.5000 0.5000 0.0000
F ×2 at 0.5916 0.5999 0.0136; neighbours 2 Ba at 2.64 Å
F ×2 at 0.1357 0.4791 0.2208; neighbours 3 Ba at 2.52–2.55 Å
F ×2 at 0.7113 0.2833 0.2349; neighbours 3 Ba at 2.52–2.54 Å
F ×2 at 0.8863 0.3062 0.4682; neighbours 1 P at 1.59 Å, 1 Ba at 2.87 Å
F ×2 at 0.9696 0.9461 0.3813; neighbours 1 P at 1.59 Å, 1 Ba at 2.87 Å
F ×2 at 0.9811 0.2817 0.6659; neighbours 1 P at 1.62 Å, 2 Ba at 3.03 Å
F ×2 at 0.4288 0.1349 0.6579; neighbours 1 P at 1.62 Å, 2 Ba at 2.94–3.23 Å
F ×2 at 0.3359 0.1598 0.4587; neighbours 1 P at 1.59 Å, 1 Ba at 2.85 Å
F ×2 at 0.2891 0.3858 0.5076; neighbours 1 P at 1.62 Å, 2 Ba at 3.07–3.15 Å
F ×2 at 0.2571 0.9111 0.1025; neighbours 1 P at 1.61 Å, 2 Ba at 3.09–3.21 Å
F ×2 at 0.8744 0.8331 0.0440; neighbours 1 P at 1.61 Å, 2 Ba at 3.09–3.11 Å
F ×2 at 0.1998 0.9463 0.8981; neighbours 1 P at 1.60 Å, 2 Ba at 3.02–3.19 Å
Volume 438.0 Å³ per formula unit, formation energy -2454 kcal/mol

---

### BaIF
Space group P4/nmm (No. 129), 6 atoms in the conventional cell, origin choice 2
Cell: a = 4.619 Å, c = 7.895 Å
Ba ×2 at 0.2500 0.2500 0.8289; neighbours 4 F at 2.68 Å, 6 I at 3.56–4.11 Å
I ×2 at 0.7500 0.7500 0.6508; neighbours 6 Ba at 3.56–4.11 Å
F ×2 at 0.7500 0.2500 0.0000; neighbours 4 Ba at 2.68 Å
Volume 84.2 Å³ per formula unit, formation energy -222 kcal/mol

---

### Ba2I2F
Space group Immm (No. 71), 10 atoms in the conventional cell
Cell: a = 4.270 Å, b = 4.841 Å, c = 17.037 Å
Ba ×4 at 0.5000 0.5000 0.1041; neighbours 2 F at 2.78 Å, 5 I at 3.47–3.68 Å
I ×4 at 0.5000 0.5000 0.3203; neighbours 5 Ba at 3.47–3.68 Å
F ×2 at 0.0000 0.5000 0.0000; neighbours 4 Ba at 2.78 Å
Volume 176.1 Å³ per formula unit, formation energy -266 kcal/mol

---

### Ba5In3F19
Space group P4_3 (No. 78), 216 atoms in the conventional cell
Cell: a = 14.867 Å, c = 15.431 Å
Ba ×4 at 0.2720 0.9361 0.2493; neighbours 10 F at 2.63–3.25 Å
Ba ×4 at 0.7307 0.0513 0.2482; neighbours 10 F at 2.57–2.90 Å
Ba ×4 at 0.0762 0.7240 0.2537; neighbours 10 F at 2.68–3.02 Å
Ba ×4 at 0.9161 0.2830 0.2380; neighbours 11 F at 2.65–3.34 Å
Ba ×4 at 0.7879 0.5426 0.2665; neighbours 11 F at 2.64–3.32 Å
Ba ×4 at 0.2177 0.4358 0.2635; neighbours 11 F at 2.59–3.13 Å
Ba ×4 at 0.6031 0.7744 0.2636; neighbours 11 F at 2.52–3.31 Å
Ba ×4 at 0.4144 0.2169 0.2642; neighbours 10 F at 2.64–3.07 Å
Ba ×4 at 0.0096 0.9753 0.3867; neighbours 11 F at 2.56–3.15 Å
Ba ×4 at 0.4704 0.5139 0.3738; neighbours 10 F at 2.64–3.33 Å
In ×4 at 0.5050 0.9783 0.3749; neighbours 7 F at 2.04–2.28 Å
In ×4 at 0.0114 0.5038 0.3892; neighbours 7 F at 2.05–2.33 Å
In ×4 at 0.3740 0.6897 0.2414; neighbours 6 F at 2.03–2.11 Å
In ×4 at 0.6509 0.3294 0.2672; neighbours 6 F at 2.04–2.10 Å
In ×4 at 0.8420 0.8356 0.2399; neighbours 6 F at 2.04–2.09 Å
In ×4 at 0.1480 0.1749 0.2725; neighbours 7 F at 2.07–2.19 Å
F ×4 at 0.0972 0.9031 0.2528; neighbours 4 Ba at 2.62–2.68 Å
F ×4 at 0.4025 0.3985 0.2605; neighbours 4 Ba at 2.65–2.80 Å
F ×4 at 0.5743 0.8591 0.4130; neighbours 1 In at 2.13 Å, 3 Ba at 2.66–2.82 Å
F ×4 at 0.4117 0.1263 0.1110; neighbours 1 In at 2.17 Å, 3 Ba at 2.71–3.04 Å
F ×4 at 0.2466 0.2665 0.2372; neighbours 1 In at 2.07 Å, 2 Ba at 2.59–2.64 Å
F ×4 at 0.8939 0.9653 0.2517; neighbours 1 In at 2.08 Å, 3 Ba at 2.71–2.74 Å
F ×4 at 0.5590 0.2805 0.3550; neighbours 1 In at 2.06 Å, 2 Ba at 2.70–2.73 Å
F ×4 at 0.9309 0.8022 0.3355; neighbours 1 In at 2.04 Å, 3 Ba at 2.76–2.94 Å
F ×4 at 0.7463 0.8773 0.3310; neighbours 1 In at 2.09 Å, 3 Ba at 2.77–2.90 Å
F ×4 at 0.2546 0.7575 0.2517; neighbours 1 In at 2.05 Å, 2 Ba at 2.67–2.70 Å
F ×4 at 0.0811 0.2875 0.3221; neighbours 1 In at 2.09 Å, 3 Ba at 2.77–3.13 Å
F ×4 at 0.7527 0.8942 0.1549; neighbours 1 In at 2.06 Å, 3 Ba at 2.65–3.31 Å
F ×4 at 0.5739 0.1152 0.1847; neighbours 1 In at 2.05 Å, 3 Ba at 2.70–3.07 Å
F ×4 at 0.4443 0.7066 0.3572; neighbours 1 In at 2.08 Å, 3 Ba at 2.67–2.95 Å
F ×4 at 0.7741 0.7164 0.2348; neighbours 1 In at 2.04 Å, 2 Ba at 2.64–2.72 Å
F ×4 at 0.4927 0.6137 0.2250; neighbours 1 In at 2.11 Å, 3 Ba at 2.64–2.96 Å
F ×4 at 0.4363 0.8031 0.1960; neighbours 1 In at 2.05 Å, 3 Ba at 2.72–3.25 Å
F ×4 at 0.0241 0.1053 0.2789; neighbours 1 In at 2.11 Å, 3 Ba at 2.56–3.16 Å
F ×4 at 0.7446 0.3742 0.1785; neighbours 1 In at 2.06 Å, 3 Ba at 2.67–3.03 Å
F ×4 at 0.5963 0.4595 0.2586; neighbours 1 In at 2.10 Å, 3 Ba at 2.65–3.11 Å
F ×4 at 0.0415 0.4680 0.2593; neighbours 2 In at 2.12–2.17 Å, 2 Ba at 2.66–3.34 Å
F ×4 at 0.6249 0.0416 0.4029; neighbours 1 In at 2.06 Å, 3 Ba at 2.77–3.32 Å
F ×4 at 0.1852 0.0795 0.1785; neighbours 1 In at 2.10 Å, 3 Ba at 2.68–3.02 Å
F ×4 at 0.6541 0.6417 0.3625; neighbours 1 In at 2.07 Å, 3 Ba at 2.61–3.33 Å
F ×4 at 0.5572 0.2998 0.1728; neighbours 1 In at 2.06 Å, 3 Ba at 2.75–2.85 Å
F ×4 at 0.0671 0.2160 0.1608; neighbours 1 In at 2.19 Å, 3 Ba at 2.63–3.15 Å
F ×4 at 0.9455 0.6173 0.3457; neighbours 1 In at 2.06 Å, 3 Ba at 2.87–2.89 Å
F ×4 at 0.1323 0.1376 0.4070; neighbours 1 In at 2.16 Å, 3 Ba at 2.69–3.04 Å
F ×4 at 0.3199 0.5765 0.2937; neighbours 1 In at 2.03 Å, 2 Ba at 2.63–2.72 Å
F ×4 at 0.9434 0.8152 0.1522; neighbours 1 In at 2.05 Å, 3 Ba at 2.69–3.14 Å
F ×4 at 0.3982 0.8933 0.3659; neighbours 1 In at 2.04 Å, 2 Ba at 2.68–2.87 Å
F ×4 at 0.5735 0.9504 0.2571; neighbours 2 In at 2.12–2.33 Å, 2 Ba at 2.66–2.78 Å
F ×4 at 0.4515 0.1021 0.4060; neighbours 1 In at 2.06 Å, 3 Ba at 2.72–2.83 Å
F ×4 at 0.0276 0.5733 0.5070; neighbours 2 In at 2.11–2.28 Å, 2 Ba at 2.68–2.82 Å
F ×4 at 0.7368 0.2219 0.2754; neighbours 1 In at 2.05 Å, 2 Ba at 2.57–2.87 Å
F ×4 at 0.2725 0.1110 0.3174; neighbours 1 In at 2.19 Å, 3 Ba at 2.67–2.80 Å
F ×4 at 0.7268 0.3968 0.3566; neighbours 1 In at 2.04 Å, 2 Ba at 2.52–2.73 Å
F ×4 at 0.9019 0.4314 0.3474; neighbours 1 In at 2.05 Å, 3 Ba at 2.68–3.23 Å
Volume 426.3 Å³ per formula unit, formation energy -2236 kcal/mol

---

### Ba3In2F12
Space group P4/mbm (No. 127), 34 atoms in the conventional cell
Cell: a = 9.479 Å, c = 5.594 Å
Ba ×2 at 0.0000 0.0000 0.0000; neighbours 12 F at 2.64–3.40 Å
Ba ×4 at 0.8205 0.3205 0.5000; neighbours 12 F at 2.76–2.88 Å
In ×4 at 0.6329 0.1329 0.0000; neighbours 7 F at 2.09–2.17 Å
F ×4 at 0.7934 0.2934 0.0000; neighbours 1 In at 2.15 Å, 4 Ba at 2.82–3.40 Å
F ×16 at 0.0564 0.2265 0.2576; neighbours 1 In at 2.09 Å, 3 Ba at 2.64–2.88 Å
F ×4 at 0.0000 0.5000 0.7783; neighbours 2 In at 2.17 Å, 2 Ba at 2.87 Å
Volume 251.4 Å³ per formula unit, formation energy -1402 kcal/mol